Crystal structures (computed, ±1.2 kcal/mol per atom)

### YNi9In2
Space group P4/mbm (No. 127), 24 atoms in the conventional cell
Cell: a = 8.180 Å, c = 4.798 Å
Y ×2; neighbours 16 Ni at 2.98–3.24 Å, 4 In at 3.24 Å
In ×4; neighbours 12 Ni at 2.59–2.81 Å, 1 In at 2.88 Å, 2 Y at 3.24 Å
Ni ×2; neighbours 8 Ni at 2.37–2.46 Å, 4 In at 2.80 Å
Ni ×8; neighbours 8 Ni at 2.45–2.65 Å, 2 In at 2.81 Å, 2 Y at 2.98 Å
Ni ×8; neighbours 7 Ni at 2.37–2.50 Å, 3 In at 2.59–2.77 Å, 2 Y at 3.24 Å
Volume 160.5 Å³ per formula unit, formation energy -73 kcal/mol
Same arrangement of atoms: GdCu9In2, ErNi9In2, SmCu9In2, CaCu9Cd2

### FeOF
Space group P-1 (No. 2), 48 atoms in the conventional cell
Cell: a = 6.078 Å, b = 9.234 Å, c = 9.238 Å, α = 90.44 °, β = 90.12 °, γ = 90.01 °
Fe ×2; neighbours 3 O at 1.86–1.91 Å, 3 F at 2.09–2.12 Å
Fe ×2; neighbours 3 O at 1.86–1.91 Å, 3 F at 2.06–2.11 Å
Fe ×2; neighbours 4 O at 1.93–1.95 Å, 2 F at 2.10–2.13 Å
Fe ×2; neighbours 2 O at 1.87 Å, 4 F at 2.01–2.05 Å
Fe ×2; neighbours 3 O at 1.86–1.91 Å, 3 F at 2.06–2.14 Å
Fe ×2; neighbours 3 O at 1.86–1.91 Å, 3 F at 2.08–2.15 Å
Fe ×2; neighbours 3 O at 1.86–1.91 Å, 3 F at 2.08–2.15 Å
Fe ×2; neighbours 3 O at 1.86–1.91 Å, 3 F at 2.05–2.13 Å
O ×2; neighbours 3 Fe at 1.86–1.93 Å
O ×2; neighbours 3 Fe at 1.86–1.91 Å
O ×2; neighbours 3 Fe at 1.86–1.91 Å
O ×2; neighbours 3 Fe at 1.90–1.94 Å
O ×2; neighbours 3 Fe at 1.86–1.91 Å
O ×2; neighbours 3 Fe at 1.86–1.95 Å
O ×2; neighbours 3 Fe at 1.90–1.94 Å
O ×2; neighbours 3 Fe at 1.86–1.91 Å
F ×2; neighbours 3 Fe at 2.05–2.14 Å
F ×2; neighbours 3 Fe at 2.06–2.15 Å
F ×2; neighbours 3 Fe at 2.06–2.12 Å
F ×2; neighbours 3 Fe at 2.01–2.10 Å
F ×2; neighbours 3 Fe at 2.06–2.15 Å
F ×2; neighbours 3 Fe at 2.03–2.13 Å
F ×2; neighbours 3 Fe at 2.01–2.11 Å
F ×2; neighbours 3 Fe at 2.05–2.11 Å
Volume 32.4 Å³ per formula unit, formation energy -144 kcal/mol

### WAlC
Space group Pmm2 (No. 25), 3 atoms in the conventional cell
Cell: a = 2.827 Å, b = 2.829 Å, c = 4.783 Å
Al ×1; neighbours 4 C at 2.17 Å, 4 W at 2.74–2.82 Å, 4 Al at 2.83 Å
W ×1; neighbours 2 C at 2.06 Å, 4 Al at 2.74–2.82 Å, 8 W at 2.83–4.00 Å
C ×1; neighbours 2 W at 2.06 Å, 4 Al at 2.17 Å
Volume 38.2 Å³ per formula unit, formation energy 49 kcal/mol

### LuAu4
Space group I4/m (No. 87), 10 atoms in the conventional cell
Cell: a = 6.601 Å, c = 4.089 Å
Lu ×2; neighbours 12 Au at 2.93–2.95 Å, 2 Lu at 4.09 Å
Au ×8; neighbours 9 Au at 2.92–2.96 Å, 3 Lu at 2.93–2.95 Å
Volume 89.1 Å³ per formula unit, formation energy -68 kcal/mol
Same arrangement of atoms: TiAu4, MoNi4, WNi4, ScAg4